## H2SO4 polymorphs (calculated, from a machine-learned potential, ±7 meV/atom)

1) C2, 75.2 Å³ per formula unit, energy above the lowest 3 meV/atom; a = 8.306 Å, b = 4.541 Å, c = 8.988 Å, β = 117.5 °
   H (0.617, 0.871, 0.885): 1 O at 0.99 Å
   H (0.232, 0.126, 0.614): 1 O at 0.99 Å
   S (0.000, 0.854, 0.500): 4 O at 1.42–1.54 Å
   S (0.000, 0.099, 0.000): 4 O at 1.42–1.54 Å
   O (0.408, 0.193, 0.574): 1 S at 1.42 Å
   O (0.995, 0.303, 0.862): 1 H at 0.99 Å, 1 S at 1.54 Å
   O (0.133, 0.058, 0.638): 1 H at 0.99 Å, 1 S at 1.54 Å
   O (0.834, 0.939, 0.926): 1 S at 1.42 Å
2) C2/c, 74.5 Å³ per formula unit, energy above the lowest 0 meV/atom; a = 8.172 Å, b = 4.625 Å, c = 8.467 Å, β = 111.4 °
   H (0.374, 0.150, 0.367): 1 O at 0.99 Å
   S (0.000, 0.930, 0.250): 4 O at 1.42–1.54 Å
   O (0.994, 0.728, 0.392): 1 H at 0.99 Å, 1 S at 1.54 Å
   O (0.159, 0.088, 0.320): 1 S at 1.42 Å
3) Cc, 70.5 Å³ per formula unit, energy above the lowest 16 meV/atom; a = 8.147 Å, b = 4.596 Å, c = 8.446 Å, β = 117.0 °
   H (0.084, 0.382, 0.604): 1 O at 0.99 Å
   H (0.264, 0.988, 0.875): 1 O at 0.98 Å
   S (0.981, 0.098, 0.738): 4 O at 1.42–1.56 Å
   O (0.015, 0.285, 0.883): 1 S at 1.42 Å
   O (0.968, 0.278, 0.576): 1 H at 0.99 Å, 1 S at 1.56 Å
   O (0.151, 0.900, 0.786): 1 H at 0.98 Å, 1 S at 1.55 Å
   O (0.326, 0.411, 0.668): 1 S at 1.42 Å
4) P2_1/c, 70.7 Å³ per formula unit, energy above the lowest 0 meV/atom; a = 7.680 Å, b = 4.560 Å, c = 8.480 Å, β = 107.8 °
   H (0.412, 0.273, 0.075): 1 O at 0.99 Å
   H (0.878, 0.826, 0.810): 1 O at 0.99 Å
   S (0.264, 0.566, 0.179): 4 O at 1.42–1.54 Å
   O (0.098, 0.386, 0.189): 1 H at 0.99 Å, 1 S at 1.54 Å
   O (0.680, 0.570, 0.965): 1 H at 0.99 Å, 1 S at 1.54 Å
   O (0.412, 0.969, 0.830): 1 S at 1.43 Å
   O (0.197, 0.649, 0.629): 1 S at 1.42 Å

* * *

## H2Si2O5 polymorphs (±1.4 kcal/mol)

A) Cc, 105.5 Å³ per formula unit, energy above the lowest 1.3 kcal/mol; a = 15.350 Å, b = 5.513 Å, c = 4.987 Å, β = 91.0 °
   Si: 4 O at 1.60 Å
   H: 1 O at 0.97 Å
   O: 1 to 2 Si at 1.60 Å, 0 to 1 H at 0.97 Å
B) P1, 106.2 Å³ per formula unit, energy above the lowest 22.9 kcal/mol; a = 4.725 Å, b = 6.235 Å, c = 7.835 Å, α = 110.8 °, β = 97.8 °, γ = 93.2 °
   Si: 4 O at 1.54–1.78 Å
   H: 1 O at 0.98–1.01 Å
   O: 0 to 1 H at 0.98–1.01 Å, 1 to 2 Si at 1.54–1.78 Å
C) C2, 111.5 Å³ per formula unit, energy above the lowest 0.0 kcal/mol; a = 16.090 Å, b = 4.922 Å, c = 6.069 Å, β = 111.9 °
   Si: 4 O at 1.61 Å
   H: 1 O at 0.98 Å
   O: 1 to 2 Si at 1.61 Å, 0 to 1 H at 0.98 Å

* * *

## H2SiO polymorphs (±7 meV/atom)

A) P1, 43.8 Å³ per formula unit, relative energy 491 meV/atom; a = 2.470 Å, b = 3.940 Å, c = 4.833 Å, α = 110.5 °, β = 94.8 °, γ = 90.6 °
   Si (0.371, 0.102, 0.254): 1 H at 1.51 Å, 1 O at 1.67 Å, 2 Si at 2.47 Å
   H (0.796, 0.386, 0.705): 1 O at 0.98 Å
   H (0.359, 0.704, 0.211): 1 Si at 1.51 Å
   O (0.417, 0.336, 0.620): 1 H at 0.98 Å, 1 Si at 1.67 Å

B) Cm, 38.9 Å³ per formula unit, relative energy 497 meV/atom; a = 9.302 Å, b = 3.346 Å, c = 2.514 Å, β = 96.2 °
   Si (0.297, 0.000, 0.499): 1 O at 1.68 Å, 2 H at 1.70 Å, 2 Si at 2.51 Å
   H (0.331, 0.500, 0.512): 2 Si at 1.70 Å
   H (0.574, 0.500, 0.071): 1 O at 0.98 Å
   O (0.616, 0.500, 0.446): 1 H at 0.98 Å, 1 Si at 1.68 Å

C) C2, 46.6 Å³ per formula unit, relative energy 0 meV/atom; a = 8.417 Å, b = 4.085 Å, c = 2.779 Å, β = 103.0 °
   Si (0.500, 0.165, 0.500): 2 H at 1.47 Å, 2 O at 1.64 Å
   H (0.648, 0.963, 0.602): 1 Si at 1.47 Å
   O (0.500, 0.381, 0.000): 2 Si at 1.64 Å

* * *

## H3BO3 polymorphs (±1.1 kcal/mol)

1) P3_2, 64.6 Å³ per formula unit, relative energy 0.0 kcal/mol
   B: 3 O at 1.36 Å
   H: 1 O at 0.98 Å
   O: 1 H at 0.98 Å, 1 B at 1.36 Å
2) P-1, 64.3 Å³ per formula unit, relative energy 0.0 kcal/mol
   B: 3 O at 1.36 Å
   H: 1 O at 0.98 Å
   O: 1 H at 0.98 Å, 1 B at 1.36 Å

* * *

## H3ClO5 polymorphs (±7 meV/atom)

A) P2_1/c, 89.6 Å³ per formula unit, relative energy 0 meV/atom; a = 5.294 Å, b = 9.215 Å, c = 8.510 Å, β = 120.4 °
   H: 1 O at 0.99 Å
   Cl: 4 O at 1.42–1.45 Å
   O: 0 to 1 Cl at 1.42–1.45 Å, 0 to 3 H at 0.99 Å
B) P1, 86.8 Å³ per formula unit, relative energy 11 meV/atom; a = 5.753 Å, b = 7.004 Å, c = 8.624 Å, α = 87.6 °, β = 89.1 °, γ = 88.9 °
   H: 1 O at 0.97–1.01 Å
   Cl: 4 O at 1.41–1.47 Å
   O: 0 to 1 Cl at 1.41–1.47 Å, 0 to 3 H at 0.97–1.01 Å
C) Pna2_1, 89.4 Å³ per formula unit, relative energy 0 meV/atom; a = 8.913 Å, b = 7.293 Å, c = 5.500 Å
   H: 1 O at 0.99 Å
   Cl: 4 O at 1.42–1.45 Å
   O: 0 to 1 Cl at 1.42–1.45 Å, 0 to 3 H at 0.99 Å
D) P1, 88.2 Å³ per formula unit, relative energy 10 meV/atom; a = 6.350 Å, b = 6.968 Å, c = 7.982 Å, α = 90.6 °, β = 91.5 °, γ = 92.8 °
   H: 1 O at 0.98–1.00 Å
   Cl: 4 O at 1.42–1.46 Å
   O: 0 to 1 Cl at 1.42–1.46 Å, 0 to 3 H at 0.98–1.00 Å
E) P2_12_12_1, 88.1 Å³ per formula unit, relative energy 8 meV/atom; a = 5.739 Å, b = 7.009 Å, c = 8.762 Å
   H: 1 O at 0.98 Å
   Cl: 4 O at 1.42–1.45 Å
   O: 0 to 1 Cl at 1.42–1.45 Å, 0 to 3 H at 0.98 Å
F) P1, 88.8 Å³ per formula unit, relative energy 3 meV/atom; a = 5.450 Å, b = 7.270 Å, c = 8.970 Å, α = 89.4 °, β = 88.8 °, γ = 89.1 °
   H: 1 O at 0.99 Å
   Cl: 4 O at 1.42–1.48 Å
   O: 0 to 1 Cl at 1.42–1.48 Å, 0 to 3 H at 0.99 Å

* * *

## H3F2 polymorphs (±3 kJ/mol)

A) P1, 50.4 Å³ per formula unit, energy above the lowest 0.0 kJ/mol
   H: 0 to 1 F at 0.95 Å, 0 to 1 H at 0.74 Å
   F: 1 H at 0.95 Å

B) P1, 56.4 Å³ per formula unit, energy above the lowest 0.9 kJ/mol
   H: 0 to 1 F at 0.95 Å, 0 to 1 H at 0.74 Å
   F: 1 H at 0.95 Å

C) P1, 58.8 Å³ per formula unit, energy above the lowest 1.3 kJ/mol
   H: 0 to 1 F at 0.95 Å, 0 to 1 H at 0.74 Å
   F: 1 H at 0.95 Å